## Relaxed crystal structure (calculated, from a machine-learned potential, ±3 kJ/mol per atom)

Rb2AgInCl6
Space group Fm-3m (No. 225), 40 atoms in the conventional cell
Cell: a = 10.310 Å
Rb ×8 at 0.2500 0.2500 0.7500; neighbours 12 Cl at 3.65 Å
In ×4 at 0.5000 0.0000 0.5000; neighbours 6 Cl at 2.49 Å
Ag ×4 at 0.5000 0.0000 0.0000; neighbours 6 Cl at 2.67 Å
Cl ×24 at 0.2414 0.0000 0.0000; neighbours 1 In at 2.49 Å, 1 Ag at 2.67 Å, 4 Rb at 3.65 Å
Volume 274.0 Å³ per formula unit, formation energy -1574 kJ/mol
Same arrangement of atoms: Ca2YVO6, Rb2TlYF6, Sr2LuTaO6, Cs2NaSmCl6